Crystal structures (computed, ±1.5 kcal/mol per atom)

Na2LiSrVP2O9
Space group Pna2_1 (No. 33), 64 atoms in the conventional cell
Cell: a = 10.562 Å, b = 10.502 Å, c = 6.863 Å
Na ×4 at 0.2381 0.6509 0.4882; neighbours 6 O at 2.23–2.74 Å
Na ×4 at 0.2503 0.6579 0.0098; neighbours 6 O at 2.25–2.80 Å
Sr ×4 at 0.0633 0.9212 0.7521; neighbours 8 O at 2.43–2.90 Å
Li ×4 at 0.0372 0.4986 0.9646; neighbours 5 O at 1.98–2.07 Å
V ×4 at 0.0212 0.2951 0.7451; neighbours 6 O at 1.73–2.42 Å
P ×4 at 0.0859 0.3574 0.2461; neighbours 4 O at 1.52–1.56 Å
P ×4 at 0.1933 0.9157 0.2538; neighbours 4 O at 1.52–1.55 Å
O ×4 at 0.0061 0.3195 0.4285; neighbours 1 P at 1.56 Å, 1 Li at 1.98 Å, 1 V at 2.19 Å, 1 Na at 2.78 Å, 1 Sr at 2.90 Å
O ×4 at 0.0076 0.3161 0.0652; neighbours 1 P at 1.55 Å, 1 Li at 2.06 Å, 1 V at 2.21 Å, 1 Na at 2.67 Å, 1 Sr at 2.90 Å
O ×4 at 0.0943 0.5054 0.2418; neighbours 1 P at 1.56 Å, 2 Li at 2.00–2.07 Å, 1 V at 2.42 Å, 2 Na at 2.74–2.80 Å
O ×4 at 0.1037 0.1527 0.7493; neighbours 1 V at 1.73 Å, 2 Na at 2.25–2.34 Å, 1 Sr at 2.47 Å
O ×4 at 0.1358 0.9826 0.4292; neighbours 1 P at 1.52 Å, 1 Na at 2.27 Å, 2 Sr at 2.43–2.63 Å
O ×4 at 0.1450 0.9826 0.0723; neighbours 1 P at 1.52 Å, 1 Na at 2.23 Å, 2 Sr at 2.45–2.72 Å
O ×4 at 0.1562 0.7738 0.2482; neighbours 1 P at 1.54 Å, 1 V at 2.01 Å, 2 Na at 2.26 Å
O ×4 at 0.1605 0.4274 0.7676; neighbours 1 P at 1.55 Å, 1 Li at 2.02 Å, 1 V at 2.03 Å
O ×4 at 0.2156 0.2951 0.2492; neighbours 1 P at 1.52 Å, 2 Na at 2.32–2.40 Å, 1 Sr at 2.68 Å
Volume 190.3 Å³ per formula unit, formation energy −995 kcal/mol

---

Li4SnP6O18
Space group P1 (No. 1), 29 atoms in the conventional cell
Cell: a = 7.201 Å, b = 7.354 Å, c = 7.412 Å, α = 113.05 °, β = 106.05 °, γ = 98.48 °
Li ×1 at 0.5309 0.4963 0.0078; neighbours 5 O at 2.00–2.46 Å
Li ×1 at 0.1458 0.3699 0.5812; neighbours 5 O at 1.96–2.49 Å
Li ×1 at 0.8566 0.6267 0.4423; neighbours 5 O at 2.05–2.22 Å
Li ×1 at 0.1521 0.7139 0.8885; neighbours 4 O at 1.96–2.16 Å
Sn ×1 at 0.9467 0.1777 0.0396; neighbours 5 O at 2.25–2.81 Å
P ×1 at 0.7556 0.3547 0.6762; neighbours 4 O at 1.47–1.62 Å
P ×1 at 0.2346 0.0096 0.6817; neighbours 4 O at 1.48–1.61 Å
P ×1 at 0.4870 0.2311 0.2600; neighbours 4 O at 1.48–1.61 Å
P ×1 at 0.7583 0.9981 0.3363; neighbours 4 O at 1.47–1.60 Å
P ×1 at 0.2329 0.6711 0.3237; neighbours 4 O at 1.47–1.61 Å
P ×1 at 0.5002 0.7699 0.7340; neighbours 4 O at 1.47–1.61 Å
O ×1 at 0.5527 0.0225 0.2090; neighbours 2 P at 1.60 Å
O ×1 at 0.2635 0.1634 0.1630; neighbours 1 P at 1.48 Å, 1 Sn at 2.25 Å
O ×1 at 0.6096 0.3721 0.2110; neighbours 1 P at 1.48 Å, 2 Li at 2.05–2.10 Å
O ×1 at 0.7312 0.4043 0.8785; neighbours 1 P at 1.47 Å, 1 Li at 2.00 Å, 1 Sn at 2.81 Å
O ×1 at 0.9235 0.4850 0.6597; neighbours 1 P at 1.49 Å, 3 Li at 1.96–2.22 Å
O ×1 at 0.0725 0.5191 0.3299; neighbours 1 P at 1.51 Å, 2 Li at 2.07–2.49 Å, 1 Sn at 2.40 Å
O ×1 at 0.4487 0.9867 0.7944; neighbours 2 P at 1.61 Å
O ×1 at 0.7195 0.8148 0.8380; neighbours 1 P at 1.47 Å, 1 Sn at 2.50 Å
O ×1 at 0.9293 0.1223 0.3136; neighbours 1 P at 1.51 Å, 1 Li at 2.08 Å, 1 Sn at 2.25 Å
O ×1 at 0.7701 0.1199 0.5740; neighbours 2 P at 1.60–1.62 Å
O ×1 at 0.2566 0.2309 0.7455; neighbours 1 P at 1.48 Å, 2 Li at 1.96–2.29 Å
O ×1 at 0.5443 0.3276 0.5090; neighbours 2 P at 1.60 Å
O ×1 at 0.2480 0.6340 0.1191; neighbours 1 P at 1.47 Å, 1 Li at 2.00 Å
O ×1 at 0.2139 0.8980 0.4383; neighbours 2 P at 1.60–1.61 Å
O ×1 at 0.7368 0.7793 0.2800; neighbours 1 P at 1.47 Å, 2 Li at 2.05–2.18 Å
O ×1 at 0.3602 0.6307 0.7719; neighbours 1 P at 1.49 Å, 3 Li at 1.96–2.46 Å
O ×1 at 0.0743 0.8823 0.7095; neighbours 1 P at 1.49 Å, 2 Li at 2.10–2.16 Å
O ×1 at 0.4446 0.6881 0.4844; neighbours 2 P at 1.61 Å
Volume 332.3 Å³ per formula unit, formation energy −1639 kcal/mol

---

NaB3O5
Space group P2_1/c (No. 14), 108 atoms in the conventional cell
Cell: a = 10.034 Å, b = 11.257 Å, c = 10.799 Å, β = 104.33 °
Na ×4 at 0.5718 0.6354 0.3797; neighbours 6 O at 2.23–2.60 Å
Na ×4 at 0.0903 0.3666 0.4136; neighbours 6 O at 2.28–2.69 Å
Na ×4 at 0.8579 0.3494 0.8927; neighbours 5 O at 2.29–2.71 Å
B ×4 at 0.2049 0.9106 0.0917; neighbours 4 O at 1.46–1.51 Å
B ×4 at 0.9127 0.1733 0.1211; neighbours 3 O at 1.35–1.39 Å
B ×4 at 0.7732 0.6012 0.9954; neighbours 4 O at 1.46–1.50 Å
B ×4 at 0.1991 0.4740 0.7852; neighbours 3 O at 1.36–1.39 Å
B ×4 at 0.4100 0.7001 0.5961; neighbours 3 O at 1.35–1.38 Å
B ×4 at 0.7033 0.5547 0.7648; neighbours 3 O at 1.35–1.40 Å
B ×4 at 0.1158 0.3036 0.1592; neighbours 3 O at 1.35–1.38 Å
B ×4 at 0.3048 0.5714 0.4153; neighbours 4 O at 1.46–1.51 Å
B ×4 at 0.3766 0.3297 0.8709; neighbours 3 O at 1.35–1.38 Å
O ×4 at 0.9038 0.3344 0.4941; neighbours 2 B at 1.36–1.51 Å, 2 Na at 2.28–2.33 Å
O ×4 at 0.1187 0.1786 0.5364; neighbours 2 B at 1.35–1.50 Å, 2 Na at 2.48–2.71 Å
O ×4 at 0.2571 0.5053 0.5127; neighbours 2 B at 1.46 Å, 2 Na at 2.34–2.41 Å
O ×4 at 0.4003 0.6659 0.4741; neighbours 2 B at 1.35–1.47 Å, 1 Na at 2.23 Å
O ×4 at 0.1802 0.8765 0.8236; neighbours 2 B at 1.35–1.51 Å, 1 Na at 2.29 Å
O ×4 at 0.7116 0.5234 0.8873; neighbours 2 B at 1.35–1.47 Å, 1 Na at 2.44 Å
O ×4 at 0.3133 0.6705 0.6591; neighbours 2 B at 1.36–1.47 Å, 1 Na at 2.62 Å
O ×4 at 0.5168 0.7285 0.1608; neighbours 2 B at 1.37 Å, 1 Na at 2.52 Å
O ×4 at 0.8668 0.4617 0.3182; neighbours 2 B at 1.36–1.46 Å, 1 Na at 2.47 Å
O ×4 at 0.0202 0.2363 0.1989; neighbours 2 B at 1.37–1.39 Å, 1 Na at 2.69 Å
O ×4 at 0.8408 0.5273 0.1035; neighbours 2 B at 1.36–1.46 Å
O ×4 at 0.7897 0.6446 0.7411; neighbours 2 B at 1.38–1.40 Å, 1 Na at 2.29 Å
O ×4 at 0.3341 0.3193 0.9795; neighbours 2 B at 1.35–1.48 Å, 1 Na at 2.60 Å
O ×4 at 0.3761 0.9979 0.8375; neighbours 2 B at 1.35–1.46 Å, 1 Na at 2.42 Å
O ×4 at 0.6905 0.5955 0.2264; neighbours 2 B at 1.38 Å, 1 Na at 2.31 Å
Volume 98.5 Å³ per formula unit, formation energy −557 kcal/mol

---

NiS2O9
Space group P-1 (No. 2), 48 atoms in the conventional cell
Cell: a = 7.096 Å, b = 7.306 Å, c = 14.454 Å, α = 89.77 °, β = 87.90 °, γ = 77.48 °
Ni ×1 at 0.0000 0.0000 0.0000; neighbours 4 O at 1.76–1.88 Å
Ni ×1 at 0.5000 0.0000 0.5000; neighbours 6 O at 1.91–2.08 Å
Ni ×1 at 0.0000 0.5000 0.0000; neighbours 6 O at 1.91–2.07 Å
Ni ×1 at 0.5000 0.5000 0.5000; neighbours 4 O at 1.76–1.90 Å
S ×2 at 0.6794 0.2956 0.2208; neighbours 2 O at 1.43 Å
S ×2 at 0.1070 0.8267 0.2745; neighbours 2 O at 1.43 Å
S ×2 at 0.4503 0.1927 0.8992; neighbours 3 O at 1.41 Å
S ×2 at 0.8837 0.6964 0.5988; neighbours 3 O at 1.41 Å
O ×2 at 0.8399 0.2874 0.2796; neighbours 1 S at 1.44 Å
O ×2 at 0.9501 0.8753 0.2130; neighbours 1 S at 1.43 Å
O ×2 at 0.5103 0.6458 0.7387; neighbours 1 S at 1.43 Å
O ×2 at 0.7016 0.2266 0.7665; neighbours 1 S at 1.44 Å
O ×2 at 0.5666 0.2035 0.9757; neighbours 1 S at 1.42 Å
O ×2 at 0.0097 0.7070 0.5217; neighbours 1 S at 1.42 Å
O ×2 at 0.0808 0.5007 0.1247; neighbours 1 O at 1.28 Å, 1 Ni at 1.91 Å
O ×2 at 0.6358 0.6169 0.4257; neighbours 1 O at 1.44 Å, 1 Ni at 1.76 Å
O ×2 at 0.9119 0.8699 0.9161; neighbours 1 O at 1.43 Å, 1 Ni at 1.76 Å
O ×2 at 0.3805 0.0045 0.6210; neighbours 1 O at 1.28 Å, 1 Ni at 1.91 Å
O ×2 at 0.2621 0.9768 0.5605; neighbours 1 O at 1.28 Å, 1 Ni at 1.91 Å
O ×2 at 0.8907 0.7873 0.0048; neighbours 1 O at 1.43 Å, 2 Ni at 1.88–2.07 Å
O ×2 at 0.6085 0.7134 0.5132; neighbours 1 O at 1.44 Å, 2 Ni at 1.90–2.08 Å
O ×2 at 0.2206 0.5165 0.0692; neighbours 1 O at 1.28 Å, 1 Ni at 1.91 Å
O ×2 at 0.2168 0.1349 0.3571; neighbours 1 S at 1.42 Å
O ×2 at 0.5497 0.9817 0.1420; neighbours 1 S at 1.41 Å
O ×2 at 0.8783 0.5218 0.6400; neighbours 1 S at 1.41 Å
O ×2 at 0.3330 0.3593 0.8646; neighbours 1 S at 1.42 Å
Volume 182.8 Å³ per formula unit, formation energy −190 kcal/mol

---

VCo
Space group Pm-3m (No. 221), 2 atoms in the conventional cell
Cell: a = 2.901 Å
V ×1 at 0.5000 0.5000 0.5000; neighbours 8 Co at 2.51 Å, 6 V at 2.90 Å
Co ×1 at 0.0000 0.0000 0.0000; neighbours 8 V at 2.51 Å, 6 Co at 2.90 Å
Volume 24.4 Å³ per formula unit, formation energy −3 kcal/mol
Same arrangement of atoms: AgIn, MoCo, ScIr, LuPd

---

Cu3ErSe2ClO8
Space group Pmmn (No. 59), 30 atoms in the conventional cell, origin choice 2
Cell: a = 6.272 Å, b = 9.398 Å, c = 6.922 Å
Er ×2 at 0.2500 0.2500 0.2345; neighbours 8 O at 2.27–2.46 Å
Cu ×4 at 0.5000 0.0000 0.5000; neighbours 4 O at 1.89–2.01 Å
Cu ×2 at 0.2500 0.2500 0.7053; neighbours 4 O at 1.91–1.97 Å
Se ×4 at 0.7500 0.4391 0.0889; neighbours 3 O at 1.70 Å
Cl ×2 at 0.7500 0.2500 0.6453
O ×8 at 0.0389 0.5886 0.7626; neighbours 1 Se at 1.70 Å, 1 Cu at 2.01 Å, 1 Er at 2.36 Å
O ×4 at 0.7500 0.6192 0.0728; neighbours 1 Se at 1.70 Å, 1 Cu at 1.97 Å, 1 Er at 2.46 Å
O ×4 at 0.7500 0.6117 0.4968; neighbours 3 Cu at 1.89–1.91 Å, 1 Er at 2.27 Å
Volume 204.0 Å³ per formula unit, formation energy −513 kcal/mol

---

Th2Co7
Space group P6_3/mmc (No. 194), 36 atoms in the conventional cell
Cell: a = 4.996 Å, c = 24.659 Å
Th ×4 at 0.6667 0.3333 0.6734; neighbours 18 Co at 2.89–3.27 Å, 8 Th at 3.53–5.00 Å
Th ×4 at 0.6667 0.3333 0.9699; neighbours 12 Co at 2.87–3.25 Å, 10 Th at 3.24–5.00 Å
Co ×4 at 0.0000 0.0000 0.1684; neighbours 9 Co at 2.45–2.88 Å, 3 Th at 2.89 Å
Co ×12 at 0.3317 0.1659 0.4122; neighbours 7 Co at 2.45–2.60 Å, 5 Th at 2.87–3.27 Å
Co ×6 at 0.1669 0.3338 0.7500; neighbours 8 Co at 2.48–2.50 Å, 4 Th at 3.13 Å
Co ×4 at 0.6667 0.3333 0.1679; neighbours 9 Co at 2.45–2.88 Å, 3 Th at 2.89 Å
Co ×2 at 0.0000 0.0000 0.5000; neighbours 6 Co at 2.60 Å, 6 Th at 2.98 Å
Volume 133.2 Å³ per formula unit, formation energy −33 kcal/mol
Same arrangement of atoms: Ce2Co7, Pr2Co7, Th2Ni7, Ce2Ni7

---

LuAu3Al7
Space group R-3c (No. 167), 66 atoms in the conventional cell
Cell: a = 7.952 Å, c = 20.861 Å
Lu ×6 at 0.0000 0.0000 0.0000; neighbours 6 Au at 3.19 Å, 12 Al at 3.28–3.31 Å
Al ×36 at 0.4699 0.1265 0.1960; neighbours 3 Au at 2.55–2.63 Å, 5 Al at 2.78–2.85 Å, 2 Lu at 3.28–3.31 Å
Al ×6 at 0.0000 0.0000 0.2500; neighbours 3 Au at 2.60 Å, 6 Al at 2.85 Å
Au ×18 at 0.9937 0.3333 0.0833; neighbours 7 Al at 2.55–2.63 Å, 2 Lu at 3.19 Å
Volume 190.4 Å³ per formula unit, formation energy −130 kcal/mol
Same arrangement of atoms: PrAu3Al7, ErAu3Al7, TmAu3Al7, DyAu3Al7